## Polymorphs of ZnCu2GeSe2S2 (calculated, ±1.2 kcal/mol)

a) Pmn2_1, 160.1 Å³ per formula unit, relative energy 0.0 kcal/mol; a = 7.656 Å, b = 6.645 Å, c = 6.294 Å
   Zn (0.500, 0.145, 0.009): 2 S at 2.33–2.35 Å, 2 Se at 2.46 Å
   Cu (0.252, 0.311, 0.497): 2 S at 2.29 Å, 2 Se at 2.41–2.45 Å
   Ge (0.500, 0.836, 0.505): 2 S at 2.23 Å, 2 Se at 2.36 Å
   Se (0.247, 0.338, 0.878): 1 Ge at 2.36 Å, 2 Cu at 2.41–2.45 Å, 1 Zn at 2.46 Å
   S (0.500, 0.823, 0.862): 1 Ge at 2.24 Å, 2 Cu at 2.29 Å, 1 Zn at 2.33 Å
   S (0.500, 0.151, 0.382): 1 Ge at 2.23 Å, 2 Cu at 2.30 Å, 1 Zn at 2.35 Å
b) Fmm2, 159.7 Å³ per formula unit, relative energy 2.2 kcal/mol; a = 7.586 Å, b = 7.711 Å, c = 10.923 Å
   Zn (0.500, 0.000, 0.509): 2 S at 2.37 Å, 2 Se at 2.45 Å
   Cu (0.250, 0.250, 0.740): 2 S at 2.28 Å, 2 Se at 2.41 Å
   Ge (0.000, 0.000, 0.504): 2 S at 2.25 Å, 2 Se at 2.35 Å
   Se (0.500, 0.245, 0.876): 1 Ge at 2.35 Å, 2 Cu at 2.41 Å, 1 Zn at 2.45 Å
   S (0.238, 0.000, 0.628): 1 Ge at 2.25 Å, 2 Cu at 2.28 Å, 1 Zn at 2.37 Å

## Selenides of Ge (±0.7 kcal/mol per atom of the compound)

GeSe: Se per Ge 1.00; formation energy per Ge −11 kcal/mol; formation energy per Se −11 kcal/mol. GeSe2: Se per Ge 2.00; formation energy per Ge −22 kcal/mol; formation energy per Se −11 kcal/mol. Ge4Se9: Se per Ge 2.25; formation energy per Ge −22 kcal/mol; formation energy per Se −10 kcal/mol.

GeSe + Se -> GeSe2: −11 ± 3 kcal/mol, or −11 per Se
4 GeSe2 + Se → Ge4Se9: 1 ± 11 kcal/mol, or 1 per Se

## Lowest-energy products of mixtures of solids, 0 K

24 GeSe2 + 25 Ir → 3 Ir3Se8 + 8 Ir2Ge3Se3
Formation energies (eV): GeSe2 -0.971; Ir 0.000; Ir3Se8 -3.863; Ir2Ge3Se3 -4.129.
ΔE = 3×(-3.863) + 8×(-4.129) − 24×(-0.971) − 25×(0.000) ≈ -21.32 ± 1.5 eV

PdSe2 + Sc2Se3: no products of lower energy found

SrCl2 + HCl: no products of lower energy found

AcBr3 + ZrBr4: no products of lower energy found

CuBr2 + ScBr3: no products of lower energy found

RbCl + MoCl6: no products of lower energy found

V2O5 + PuO2: no products of lower energy found

2 RuBr3 + 3 Ni → 2 Ru + 3 NiBr2
Formation energies (eV): RuBr3 -1.43; Ni 0.00; Ru 0.00; NiBr2 -2.13.
ΔE = 2×(0.00) + 3×(-2.13) − 2×(-1.43) − 3×(0.00) = -3.53 ± 0.2 eV

GeSe2 + 2 Pb -> Ge + 2 PbSe
Formation energies (kJ/mol): GeSe2 -94; Pb 0; Ge 0; PbSe -98.
ΔE = 1×(0) + 2×(-98) − 1×(-94) − 2×(0) = -102 ± 18 kJ/mol

5 PdCl2 + 2 Pa -> 5 Pd + 2 PaCl5
Formation energies (kJ/mol): PdCl2 -180.3; Pa 0.0; Pd 0.0; PaCl5 -1188.2.
ΔE = 5×(0.0) + 2×(-1188.2) − 5×(-180.3) − 2×(0.0) ≈ -1475 ± 30 kJ/mol

BI3 + KI: no products of lower energy found

Dy2O3 + Mo: no products of lower energy found

SiI4 + DyI3: no products of lower energy found

7 Si3N4 + 14 PrN -> 3 Pr3Si6N11 + Pr5Si3N9
Formation energies (kJ/mol): Si3N4 -844; PrN -297; Pr3Si6N11 -2802; Pr5Si3N9 -2449.
ΔE = 3×(-2802) + 1×(-2449) − 7×(-844) − 14×(-297) = -789 ± 130 kJ/mol